# Crystal structures of C2HN3 (computed, from a machine-learned potential, ±0.9 kcal/mol)

A) Cmce, 55.5 Å³ per formula unit, relative energy 0.6 kcal/mol; a = 6.336 Å, b = 12.667 Å, c = 16.598 Å
   H: 1 N at 1.02 Å
   C: 3 N at 1.30–1.40 Å
   N: 1 to 3 C at 1.30–1.40 Å, 0 to 2 H at 1.02 Å

B) Cmce, 57.1 Å³ per formula unit, relative energy 1.7 kcal/mol; a = 6.486 Å, b = 16.654 Å, c = 12.686 Å
   H: 1 N at 1.02 Å
   C: 3 N at 1.30–1.41 Å
   N: 1 to 3 C at 1.30–1.41 Å, 0 to 2 H at 1.02 Å

C) P-1, 54.3 Å³ per formula unit, relative energy 0.0 kcal/mol; a = 4.538 Å, b = 11.884 Å, c = 12.810 Å, α = 71.9 °, β = 82.9 °, γ = 89.4 °
   H: 1 N at 1.02 Å
   C: 3 N at 1.30–1.40 Å
   N: 1 to 3 C at 1.30–1.40 Å, 0 to 2 H at 1.02 Å


# Crystal structures of C2HO2 (±3 kJ/mol)

1) P2_1/m, 48.0 Å³ per formula unit, relative energy 0.0 kJ/mol
   H: 1 O at 1.01 Å
   C: 1 O at 1.22–1.29 Å, 2 C at 1.40–1.50 Å
   O: 1 C at 1.22–1.29 Å, 0 to 1 H at 1.01 Å
2) Cm, 47.9 Å³ per formula unit, relative energy 0.1 kJ/mol
   H: 1 O at 1.01 Å
   C: 1 O at 1.23–1.29 Å, 2 C at 1.40–1.50 Å
   O: 1 C at 1.23–1.29 Å, 0 to 1 H at 1.01 Å
3) Pm, 48.0 Å³ per formula unit, relative energy 0.2 kJ/mol
   H: 1 O at 1.01 Å
   C: 1 O at 1.22–1.29 Å, 2 C at 1.40–1.50 Å
   O: 1 C at 1.22–1.29 Å, 0 to 1 H at 1.01 Å


# Crystal structures of C2N2Se (±7 meV/atom)

1) Pbca, 92.5 Å³ per formula unit, energy above the lowest 0 meV/atom
   C: 1 N at 1.16 Å, 1 Se at 1.85 Å
   C: 1 N at 1.16 Å, 1 Se at 1.86 Å
   Se: 2 C at 1.85 Å
   N: 1 C at 1.16 Å
   N: 1 C at 1.16 Å

2) Cmce, 102.8 Å³ per formula unit, energy above the lowest 6 meV/atom
   C: 1 N at 1.16 Å, 1 Se at 1.86 Å
   Se: 2 C at 1.86 Å
   N: 1 C at 1.16 Å


# Crystal structures of C2SF6 (±1.4 kcal/mol)

1) P2_1/c, 113.5 Å³ per formula unit, relative energy 0.0 kcal/mol
   C: 0 to 3 F at 1.32 Å, 1 to 2 C at 1.33–1.53 Å, 0 to 1 S at 1.82 Å
   S: 3 F at 1.56–1.69 Å, 1 C at 1.82 Å
   F: 0 to 1 C at 1.32 Å, 0 to 1 S at 1.56–1.69 Å

2) P2_1, 122.8 Å³ per formula unit, relative energy 52.6 kcal/mol
   C: 0 to 3 F at 1.34 Å, 1 C at 1.45 Å, 0 to 1 S at 1.43 Å
   S: 1 C at 1.43 Å, 3 F at 1.55 Å
   F: 0 to 1 C at 1.34 Å, 0 to 1 S at 1.55 Å


# Crystal structures of C2TeN4S2Br2 (±7 kJ/mol)

A) P1, 256.5 Å³ per formula unit, relative energy 249.5 kJ/mol; a = 7.370 Å, b = 7.627 Å, c = 10.719 Å, α = 104.5 °, β = 91.1 °, γ = 117.1 °
   Te: 0 to 1 S at 2.21 Å, 2 Br at 2.51–2.59 Å, 0 to 1 N at 1.94 Å
   C: 2 N at 1.18–1.39 Å, 0 to 1 S at 1.59 Å
   S: 0 to 1 C at 1.59 Å, 0 to 1 Te at 2.21 Å
   Br: 1 Te at 2.51–2.59 Å
   N: 0 to 1 N at 1.29 Å, 1 C at 1.18–1.39 Å, 0 to 1 Te at 1.94 Å
B) C2/c, 207.8 Å³ per formula unit, relative energy 0.0 kJ/mol; a = 13.504 Å, b = 10.114 Å, c = 6.445 Å, β = 109.2 °
   Te: 2 Br at 2.52 Å
   C: 2 N at 1.18–1.30 Å
   S: 1 N at 1.63 Å, 1 S at 2.03 Å
   Br: 1 Te at 2.52 Å
   N: 1 C at 1.18–1.30 Å, 0 to 1 S at 1.63 Å


# Crystal structures of C2TeN4S2Cl2 (±7 meV/atom)

a) P-1, 217.0 Å³ per formula unit, relative energy 0 meV/atom; a = 6.076 Å, b = 7.542 Å, c = 10.724 Å, α = 73.5 °, β = 80.6 °, γ = 67.3 °
   Te: 2 N at 2.11–2.24 Å, 2 Cl at 2.31–2.48 Å
   C: 2 N at 1.17–1.32 Å
   S: 1 N at 1.72 Å, 1 S at 2.04 Å
   N: 1 C at 1.17–1.32 Å, 0 to 1 S at 1.72 Å, 0 to 1 Te at 2.11–2.24 Å
   Cl: 1 Te at 2.31–2.48 Å
b) P1, 265.1 Å³ per formula unit, relative energy 54 meV/atom; a = 8.352 Å, b = 8.365 Å, c = 9.468 Å, α = 102.7 °, β = 107.7 °, γ = 113.8 °
   Te: 1 N at 1.92 Å, 2 Cl at 2.33 Å
   C: 2 N at 1.17–1.32 Å
   S: 1 S at 1.87 Å, 0 to 1 N at 1.60 Å
   N: 1 C at 1.17–1.32 Å, 0 to 1 S at 1.60 Å, 0 to 1 Te at 1.92 Å
   Cl: 1 Te at 2.33 Å